## Relaxed crystal structures (computed, ±3 kJ/mol per atom)

### Tb8Se15
Space group P1 (No. 1), 138 atoms in the conventional cell
Cell: a = 11.512 Å, b = 11.649 Å, c = 24.877 Å, α = 86.10 °, β = 87.42 °, γ = 89.52 °
Tb: neighbours 6 to 10 Se at 2.71–3.91 Å
Se: neighbours 0 to 2 Se at 2.32–2.83 Å, 3 to 5 Tb at 2.71–3.91 Å
Volume 554.2 Å³ per formula unit, formation energy -4047 kJ/mol

### Li4Co2Ni3Mn3O16
Space group P1 (No. 1), 28 atoms in the conventional cell
Cell: a = 5.580 Å, b = 5.640 Å, c = 9.118 Å, α = 89.67 °, β = 89.35 °, γ = 60.59 °
Li ×1; neighbours 4 O at 1.87–1.93 Å
Li ×1; neighbours 4 O at 1.72–1.90 Å
Li ×1; neighbours 4 O at 1.72–1.87 Å
Li ×1; neighbours 4 O at 1.87–1.93 Å
Mn ×1; neighbours 6 O at 1.88–1.93 Å, 1 Mn at 2.78 Å
Mn ×1; neighbours 6 O at 1.87–1.93 Å, 1 Mn at 2.78 Å
Mn ×1; neighbours 6 O at 1.87–1.92 Å
Co ×1; neighbours 6 O at 1.89–2.00 Å
Co ×1; neighbours 6 O at 1.88–2.01 Å
Ni ×1; neighbours 6 O at 1.84–2.06 Å
Ni ×1; neighbours 6 O at 1.85–2.04 Å
Ni ×1; neighbours 6 O at 1.85–1.94 Å
O ×1; neighbours 1 Li at 1.87 Å, 1 Mn at 1.91 Å, 1 Ni at 1.92 Å, 1 Co at 1.93 Å
O ×1; neighbours 1 Li at 1.88 Å, 2 Mn at 1.92 Å, 1 Co at 1.95 Å
O ×1; neighbours 1 Ni at 1.84 Å, 2 Mn at 1.88 Å, 1 Li at 1.93 Å
O ×1; neighbours 1 Li at 1.72 Å, 1 Ni at 1.84 Å, 2 Mn at 1.87 Å
O ×1; neighbours 1 Li at 1.72 Å, 2 Ni at 1.85 Å, 1 Mn at 1.87 Å
O ×1; neighbours 1 Li at 1.87 Å, 1 Mn at 1.92 Å, 1 Ni at 1.94 Å, 1 Co at 2.00 Å
O ×1; neighbours 1 Li at 1.87 Å, 1 Mn at 1.89 Å, 1 Co at 1.89 Å, 1 Ni at 2.04 Å
O ×1; neighbours 1 Li at 1.90 Å, 1 Mn at 1.90 Å, 1 Co at 1.93 Å, 1 Ni at 1.94 Å
O ×1; neighbours 1 Li at 1.90 Å, 2 Mn at 1.93 Å, 1 Co at 2.01 Å
O ×1; neighbours 1 Li at 1.82 Å, 1 Co at 1.89 Å, 2 Ni at 1.91–2.04 Å
O ×1; neighbours 1 Li at 1.88 Å, 1 Mn at 1.90 Å, 1 Co at 1.92 Å, 1 Ni at 1.92 Å
O ×1; neighbours 1 Li at 1.89 Å, 1 Ni at 1.90 Å, 1 Mn at 1.92 Å, 1 Co at 1.93 Å
O ×1; neighbours 2 Ni at 1.85 Å, 1 Mn at 1.87 Å, 1 Li at 1.93 Å
O ×1; neighbours 1 Li at 1.85 Å, 1 Mn at 1.88 Å, 1 Co at 1.91 Å, 1 Ni at 2.06 Å
O ×1; neighbours 1 Li at 1.87 Å, 1 Co at 1.88 Å, 2 Ni at 1.89–2.02 Å
O ×1; neighbours 1 Li at 1.86 Å, 1 Mn at 1.91 Å, 1 Ni at 1.94 Å, 1 Co at 1.94 Å
Volume 250.0 Å³ per formula unit, formation energy -4379 kJ/mol

## LiTbSe2 polymorphs (±3 kJ/mol)

1) P4/mmm, 91.3 Å³ per formula unit, energy above the lowest 31.0 kJ/mol
   Li: 6 Se at 2.77–2.87 Å
   Tb: 6 Se at 2.77–2.87 Å
   Se: 2 Li at 2.77 Å, 4 Tb at 2.87 Å
   Se: 2 Tb at 2.77 Å, 4 Li at 2.87 Å
2) R-3m, 91.0 Å³ per formula unit, energy above the lowest 0.0 kJ/mol
   Li: 6 Se at 2.82 Å
   Tb: 6 Se at 2.85 Å
   Se: 3 Li at 2.82 Å, 3 Tb at 2.85 Å
3) I4_1/amd, 92.0 Å³ per formula unit, energy above the lowest 6.8 kJ/mol
   Li: 6 Se at 2.83–2.89 Å
   Tb: 6 Se at 2.83 Å
   Se: 3 Li at 2.83–2.89 Å, 3 Tb at 2.83 Å

## MgTb2Se4 polymorphs (±1.1 kcal/mol)

a) Pnma, 182.1 Å³ per formula unit, energy above the lowest 36.4 kcal/mol; a = 8.162 Å, b = 7.518 Å, c = 11.869 Å
   Tb: 6 to 7 Se at 2.69–3.16 Å
   Mg: 4 Se at 2.42–2.57 Å
   Se: 1 Mg at 2.42–2.57 Å, 2 to 4 Tb at 2.69–3.16 Å
b) P-1, 206.4 Å³ per formula unit, energy above the lowest 34.5 kcal/mol; a = 7.595 Å, b = 9.152 Å, c = 12.165 Å, α = 99.9 °, β = 96.6 °, γ = 92.4 °
   Tb: 5 to 6 Se at 2.67–3.14 Å
   Mg: 4 to 5 Se at 2.48–2.89 Å
   Se: 0 to 2 Mg at 2.48–2.89 Å, 2 to 3 Tb at 2.67–3.14 Å
c) Pca2_1, 171.4 Å³ per formula unit, energy above the lowest 0.0 kcal/mol; a = 13.162 Å, b = 7.845 Å, c = 13.283 Å
   Tb: 6 to 7 Se at 2.78–3.10 Å
   Mg: 6 Se at 2.64–2.83 Å
   Se: 1 to 2 Mg at 2.64–2.83 Å, 3 to 4 Tb at 2.78–3.10 Å

## Mixtures of solids and their lowest-energy products at 0 K

Tb2Se3 + ThSe2: no products of lower energy found
ZnF2 + Tc: no products of lower energy found
IrO2 + 4 Tl = Ir + 2 Tl2O   -0.78 ± 0.14 eV

Tb2Se3 + 3 Sr → 2 Tb + 3 SrSe   -80 ± 7 kcal/mol
TbN + ErN: no products of lower energy found
MgO + Rb2O → Rb2MgO2   0 ± 1.9 kcal/mol
3 UTe3 + 2 Ho2Te3 → HoTe3 + 3 HoUTe4   -5 ± 15 kcal/mol
SnSe + Pb → Sn + PbSe   -1 ± 3 kcal/mol
3 TaF5 + 5 Er → 3 Ta + 5 ErF3   -661 ± 10 kcal/mol

Tb2Se3 + U ⟶ 2 TbSe + USe
Formation energies (kcal/mol): Tb2Se3 -250; U 0; TbSe -95; USe -67.
ΔE = 2×(-95) + 1×(-67) − 1×(-250) − 1×(0) = -7 ± 5 kcal/mol

Yb2O3 + 2 Pr ⟶ 2 Yb + Pr2O3
Formation energies (kcal/mol): Yb2O3 -427; Pr 0; Yb 0; Pr2O3 -430.
ΔE = 2×(0) + 1×(-430) − 1×(-427) − 2×(0) = -3 ± 3 kcal/mol

2 Er2Te3 + 3 Ce ⟶ Er + 3 CeTe + 3 ErTe
Formation energies (kcal/mol): Er2Te3 -190; Ce 0; Er 0; CeTe -79; ErTe -69.
ΔE = 1×(0) + 3×(-79) + 3×(-69) − 2×(-190) − 3×(0) = -64 ± 11 kcal/mol

SrCl2 + Ho: no products of lower energy found

Er2Te3 + Sb2Te3: no products of lower energy found

CaTe + UTe3: no products of lower energy found

TcO2 + P2O5: no products of lower energy found

CaSe + Rh2Se3: no products of lower energy found